# Bond lengths by coordination number (computed)

bond   neighbours  average length, median (Å)  average length, middle 80% (Å)  crystals  example
Lu–Br  6           2.76                        2.73–2.76                       4         CsLuTa6Br18